Relaxed crystal structures (computed, ±0.05 eV per atom)

### NaEuHfSnO6
Space group F-43m (No. 216), 40 atoms in the conventional cell
Cell: a = 8.044 Å
Na ×4 at 0.7500 0.7500 0.7500; neighbours 12 O at 2.84 Å
Eu ×4 at 0.2500 0.2500 0.2500; neighbours 12 O at 2.84 Å
Hf ×4 at 0.0000 0.0000 0.0000; neighbours 6 O at 2.02 Å
Sn ×4 at 0.0000 0.0000 0.5000; neighbours 6 O at 2.00 Å
O ×24 at 0.7517 0.0000 0.5000; neighbours 1 Sn at 2.00 Å, 1 Hf at 2.02 Å, 2 Eu at 2.84 Å, 2 Na at 2.84 Å
Volume 130.1 Å³ per formula unit, formation energy -27.28 eV per formula unit
Same arrangement of atoms: CaLaPrMnO6, KNdInNbO6, KCePrGeO6, SrCoPrDyO6

### LiZn2Al
Space group F222 (No. 22), 16 atoms in the conventional cell
Cell: a = 5.899 Å, b = 6.327 Å, c = 6.374 Å
Li ×4 at 0.2500 0.7500 0.2500; neighbours 6 Zn at 2.69–2.95 Å, 4 Al at 2.69 Å
Al ×4 at 0.0000 0.5000 0.0000; neighbours 6 Zn at 2.69–2.95 Å, 4 Li at 2.69 Å
Zn ×4 at 0.7500 0.7500 0.2500; neighbours 4 Al at 2.69 Å, 4 Zn at 2.69 Å, 2 Li at 2.95 Å
Zn ×4 at 0.5000 0.5000 0.0000; neighbours 4 Li at 2.69 Å, 4 Zn at 2.69 Å, 2 Al at 2.95 Å
Volume 59.5 Å³ per formula unit, formation energy -0.29 eV per formula unit